Crystal structures (computed, ±0.03 eV per atom)

Li9Co5Mn2O16
Space group P1 (No. 1), 32 atoms in the conventional cell
Cell: a = 2.819 Å, b = 4.950 Å, c = 19.343 Å, α = 92.63 °, β = 93.72 °, γ = 105.89 °
Li ×1 at 0.3005 0.5707 0.0616
Li ×1 at 0.9243 0.6956 0.1852
Li ×1 at 0.5822 0.8097 0.3162
Li ×1 at 0.2079 0.9388 0.4405
Li ×1 at 0.8217 0.0587 0.5651
Li ×1 at 0.4346 0.1775 0.6885
Li ×1 at 0.0539 0.2981 0.8141
Li ×1 at 0.6731 0.4489 0.9276
Li ×1 at 0.3688 0.8794 0.8721
Mn ×1 at 0.9919 0.0122 0.9952
Mn ×1 at 0.2532 0.2526 0.2511
Co ×1 at 0.6048 0.1270 0.1246
Co ×1 at 0.9003 0.3770 0.3776
Co ×1 at 0.5126 0.4969 0.5013
Co ×1 at 0.1273 0.6191 0.6251
Co ×1 at 0.7425 0.7386 0.7514
O ×1 at 0.6301 0.2600 0.0338
O ×1 at 0.2434 0.3811 0.1560
O ×1 at 0.9488 0.5209 0.2863
O ×1 at 0.5334 0.6234 0.4095
O ×1 at 0.1469 0.7459 0.5326
O ×1 at 0.7611 0.8666 0.6564
O ×1 at 0.3733 0.9893 0.7753
O ×1 at 0.0278 0.1617 0.9139
O ×1 at 0.9720 0.8811 0.0929
O ×1 at 0.5575 0.9841 0.2160
O ×1 at 0.2620 0.1231 0.3463
O ×1 at 0.8771 0.2479 0.4689
O ×1 at 0.4917 0.3691 0.5928
O ×1 at 0.1076 0.4926 0.7158
O ×1 at 0.7082 0.5933 0.8339
O ×1 at 0.3596 0.7590 0.9725
Volume 258.5 Å³ per formula unit, formation energy -59.86 eV per formula unit

Li9Co5Mn2O16
Space group Pm (No. 6), 32 atoms in the conventional cell
Cell: a = 9.406 Å, b = 2.812 Å, c = 9.984 Å, β = 100.93 °
Li ×1 at 0.7385 0.5000 0.1173
Li ×1 at 0.4989 0.0000 0.5383
Li ×1 at 0.2563 0.5000 0.8613
Li ×1 at 0.0097 0.0000 0.2552
Li ×1 at 0.4961 0.0000 0.9661
Li ×1 at 0.2570 0.5000 0.3837
Li ×1 at 0.9994 0.0000 0.7416
Li ×1 at 0.7391 0.5000 0.6409
Li ×1 at 0.5034 0.5000 0.7487
Mn ×1 at 0.9994 0.5000 0.0006
Mn ×1 at 0.7491 0.0000 0.3769
Co ×1 at 0.2529 0.0000 0.1242
Co ×1 at 0.0010 0.5000 0.4975
Co ×1 at 0.7464 0.0000 0.8740
Co ×1 at 0.4986 0.5000 0.2497
Co ×1 at 0.2520 0.0000 0.6265
O ×1 at 0.8872 0.0000 0.0579
O ×1 at 0.6311 0.5000 0.4258
O ×1 at 0.3602 0.0000 0.7994
O ×1 at 0.1315 0.5000 0.1742
O ×1 at 0.6394 0.5000 0.9332
O ×1 at 0.3801 0.0000 0.2943
O ×1 at 0.1244 0.5000 0.6689
O ×1 at 0.8801 0.0000 0.5461
O ×1 at 0.6217 0.0000 0.2043
O ×1 at 0.3605 0.5000 0.5672
O ×1 at 0.1173 0.0000 0.9503
O ×1 at 0.8660 0.5000 0.3213
O ×1 at 0.3708 0.5000 0.0783
O ×1 at 0.1161 0.0000 0.4465
O ×1 at 0.8779 0.5000 0.8298
O ×1 at 0.6382 0.0000 0.7000
Volume 259.3 Å³ per formula unit, formation energy -59.17 eV per formula unit

Li2Co3MnO8
Space group P4_332 (No. 212), 56 atoms in the conventional cell
Cell: a = 7.968 Å
Li ×8 at 0.9980 0.9980 0.9980
Mn ×4 at 0.1250 0.8750 0.3750
Co ×12 at 0.1251 0.1249 0.6250
O ×24 at 0.1131 0.1126 0.3877
O ×8 at 0.1105 0.6105 0.8895
Volume 126.5 Å³ per formula unit, formation energy -23.37 eV per formula unit
Same arrangement of atoms: Li2Ni3BiO8, Li2SnV3O8, Li2Fe3BiO8, Li2Fe3VO8

Li9Co5Mn2O16
Space group Pm (No. 6), 32 atoms in the conventional cell
Cell: a = 5.692 Å, b = 5.618 Å, c = 7.982 Å, β = 91.05 °
Li ×1 at 0.7412 0.5000 0.2597
Li ×1 at 0.2542 0.5000 0.7384
Li ×2 at 0.0082 0.7584 0.4915
Li ×2 at 0.4973 0.7546 0.0125
Li ×1 at 0.2544 0.0000 0.7411
Li ×1 at 0.7351 0.0000 0.2592
Li ×1 at 0.2577 0.0000 0.2592
Mn ×2 at 0.0019 0.2481 0.0048
Co ×2 at 0.4987 0.2487 0.4979
Co ×1 at 0.2530 0.5000 0.2494
Co ×1 at 0.7495 0.5000 0.7480
Co ×1 at 0.7494 0.0000 0.7485
O ×1 at 0.7712 0.5000 0.9891
O ×1 at 0.2709 0.5000 0.4865
O ×2 at 0.0068 0.7407 0.2325
O ×2 at 0.5239 0.7494 0.7412
O ×1 at 0.2716 0.0000 0.5020
O ×1 at 0.7707 0.0000 0.9929
O ×1 at 0.7308 0.5000 0.5125
O ×1 at 0.2294 0.5000 0.0047
O ×2 at 0.9797 0.7487 0.7606
O ×2 at 0.4878 0.7377 0.2600
O ×1 at 0.2239 0.0000 0.9942
O ×1 at 0.7289 0.0000 0.5124
Volume 255.2 Å³ per formula unit, formation energy -60.69 eV per formula unit

Li9Co5Mn2O16
Space group P2/m (No. 10), 32 atoms in the conventional cell
Cell: a = 4.936 Å, b = 2.810 Å, c = 18.498 Å, β = 94.23 °
Li ×1 at 0.0000 0.5000 0.5000
Li ×2 at 0.1290 0.0000 0.3765
Li ×2 at 0.2396 0.5000 0.2482
Li ×2 at 0.3726 0.0000 0.1242
Li ×1 at 0.5000 0.5000 0.0000
Li ×1 at 0.5000 0.0000 0.5000
Mn ×2 at 0.3844 0.5000 0.6231
Co ×2 at 0.7462 0.0000 0.2480
Co ×2 at 0.8718 0.5000 0.1239
Co ×1 at 0.0000 0.0000 0.0000
O ×2 at 0.2043 0.0000 0.5706
O ×2 at 0.3319 0.5000 0.4303
O ×2 at 0.4626 0.0000 0.3131
O ×2 at 0.5863 0.5000 0.1885
O ×2 at 0.7143 0.0000 0.0644
O ×2 at 0.8425 0.5000 0.9406
O ×2 at 0.9706 0.0000 0.8168
O ×2 at 0.0945 0.5000 0.6938
Volume 255.9 Å³ per formula unit, formation energy -61.22 eV per formula unit

Li6CoMn3O10
Space group Cm (No. 8), 40 atoms in the conventional cell
Cell: a = 23.483 Å, b = 2.820 Å, c = 5.015 Å, β = 93.79 °
Li ×2 at 0.0039 0.5000 0.5079
Li ×2 at 0.1006 0.0000 0.7107
Li ×2 at 0.1976 0.5000 0.9012
Li ×2 at 0.2983 0.0000 0.0830
Li ×2 at 0.3989 0.5000 0.3023
Li ×2 at 0.1012 0.5000 0.2063
Mn ×2 at 0.0040 0.0000 0.0323
Mn ×2 at 0.1973 0.0000 0.3889
Mn ×2 at 0.3988 0.0000 0.7928
Co ×2 at 0.2990 0.5000 0.5794
O ×2 at 0.4549 0.0000 0.1530
O ×2 at 0.0468 0.0000 0.3353
O ×2 at 0.1561 0.5000 0.5403
O ×2 at 0.2535 0.0000 0.7102
O ×2 at 0.3493 0.5000 0.9061
O ×2 at 0.0447 0.5000 0.8758
O ×2 at 0.1561 0.0000 0.0786
O ×2 at 0.2473 0.5000 0.2713
O ×2 at 0.3439 0.0000 0.4373
O ×2 at 0.4478 0.5000 0.6870
Volume 165.7 Å³ per formula unit, formation energy -41.48 eV per formula unit

Li9Co5Mn2O16
Space group Pm (No. 6), 32 atoms in the conventional cell
Cell: a = 9.408 Å, b = 2.813 Å, c = 9.929 Å, β = 100.85 °
Li ×1 at 0.0077 0.5000 0.7367
Li ×1 at 0.9992 0.5000 0.2629
Li ×1 at 0.7463 0.0000 0.6185
Li ×1 at 0.7398 0.0000 0.1331
Li ×1 at 0.4961 0.5000 0.5176
Li ×1 at 0.4844 0.5000 0.9783
Li ×1 at 0.2619 0.0000 0.8580
Li ×1 at 0.2536 0.0000 0.3844
Li ×1 at 0.4859 0.0000 0.7483
Mn ×1 at 0.0037 0.0000 0.0044
Mn ×1 at 0.7420 0.5000 0.8680
Co ×1 at 0.0007 0.0000 0.4985
Co ×1 at 0.7492 0.5000 0.3762
Co ×1 at 0.5002 0.0000 0.2517
Co ×1 at 0.2540 0.5000 0.6258
Co ×1 at 0.2536 0.5000 0.1261
O ×1 at 0.1174 0.5000 0.9504
O ×1 at 0.1177 0.5000 0.4476
O ×1 at 0.8758 0.0000 0.8300
O ×1 at 0.8678 0.0000 0.3245
O ×1 at 0.6437 0.5000 0.7015
O ×1 at 0.6190 0.5000 0.2031
O ×1 at 0.3698 0.0000 0.0782
O ×1 at 0.3638 0.0000 0.5666
O ×1 at 0.8816 0.5000 0.5482
O ×1 at 0.8875 0.5000 0.0562
O ×1 at 0.6303 0.0000 0.4246
O ×1 at 0.6425 0.0000 0.9347
O ×1 at 0.3797 0.5000 0.2968
O ×1 at 0.3663 0.5000 0.8027
O ×1 at 0.1278 0.0000 0.6715
O ×1 at 0.1311 0.0000 0.1750
Volume 258.0 Å³ per formula unit, formation energy -60.05 eV per formula unit

Li9Co5Mn2O16
Space group Pm (No. 6), 32 atoms in the conventional cell
Cell: a = 9.415 Å, b = 2.814 Å, c = 9.917 Å, β = 101.13 °
Li ×1 at 0.9988 0.0000 0.7519
Li ×1 at 0.0093 0.0000 0.2475
Li ×1 at 0.7454 0.5000 0.6567
Li ×1 at 0.7387 0.5000 0.0959
Li ×1 at 0.4934 0.0000 0.5116
Li ×1 at 0.5063 0.0000 0.9857
Li ×1 at 0.2597 0.5000 0.8724
Li ×1 at 0.2518 0.5000 0.3772
Li ×1 at 0.7376 0.0000 0.8753
Mn ×1 at 0.9959 0.5000 0.9945
Mn ×1 at 0.7502 0.0000 0.3760
Co ×1 at 0.0004 0.5000 0.5000
Co ×1 at 0.5016 0.5000 0.7514
Co ×1 at 0.5002 0.5000 0.2500
Co ×1 at 0.2491 0.0000 0.6229
Co ×1 at 0.2523 0.0000 0.1277
O ×1 at 0.1242 0.0000 0.9530
O ×1 at 0.1154 0.0000 0.4482
O ×1 at 0.8928 0.5000 0.8261
O ×1 at 0.8666 0.5000 0.3238
O ×1 at 0.6115 0.0000 0.6917
O ×1 at 0.6219 0.0000 0.2031
O ×1 at 0.3693 0.5000 0.0799
O ×1 at 0.3650 0.5000 0.5711
O ×1 at 0.8796 0.0000 0.5485
O ×1 at 0.8919 0.0000 0.0593
O ×1 at 0.6334 0.5000 0.4260
O ×1 at 0.6137 0.5000 0.9275
O ×1 at 0.3843 0.0000 0.3003
O ×1 at 0.3756 0.0000 0.7958
O ×1 at 0.1300 0.5000 0.6706
O ×1 at 0.1343 0.5000 0.1785
Volume 257.8 Å³ per formula unit, formation energy -60.17 eV per formula unit